# Ternary oxides from Nd2O3 and oxides of the 5d metals (calculated, ±18 kJ/mol)

| element | reaction | energy per formula unit of product (kJ/mol) |
| --- | --- | --- |
| Hf | 2 HfO2 + Nd2O3 ⟶ Nd2Hf2O7 | -77 |
| Ir | 2 IrO2 + Nd2O3 ⟶ Nd2Ir2O7 | -61 |
| Pt | 2 PtO2 + Nd2O3 ⟶ Nd2Pt2O7 | -165 |

* * *

# Average voltages against K, lowest structures at 0 K (±0.15 V)

| composition without K | step | K per unit of it | voltage against K metal (V) |
| --- | --- | --- | --- |
| V2O5 | V2O5 to KV4O10 | 0 to 0.5 | 3.81 |
| V3O7 | V3O7 to KV3O7 | 0 to 1 | 3.55 |
| V3O8 | KV3O8 to K2V3O8 | 1 to 2 | 3.32 |
| V3O8 | K2V3O8 to K3V3O8 | 2 to 3 | 2.34 |
| V3P4O17 | KV3P4O17 to K2V3P4O17 | 1 to 2 | 3.90 |
| V6O11 | V6O11 to KV6O11 | 0 to 1 | 2.52 |
| WO3 | WO3 to K9W20O60 | 0 to 0.45 | 3.01 |
| WO3 | K9W20O60 to KWO3 | 0.45 to 1 | 2.30 |

* * *

# Ternary oxides from Ta2O5 and oxides of the lanthanides (±8 kcal/mol)

| element | reaction | energy per formula unit of product (kcal/mol) |
| --- | --- | --- |
| La | La2O3 + 7 Ta2O5 -> 2 LaTa7O19 | -43 |
| Ce | Ce2O3 + 7 Ta2O5 -> 2 CeTa7O19 | -40 |
| Pr | Pr2O3 + 7 Ta2O5 -> 2 PrTa7O19 | -38 |
| Nd | Nd2O3 + 7 Ta2O5 -> 2 NdTa7O19 | -37 |
| Gd | Gd2O3 + 7 Ta2O5 -> 2 GdTa7O19 | -30 |
| Dy | Dy2O3 + 7 Ta2O5 -> 2 DyTa7O19 | -27 |
| Ho | Ho2O3 + 7 Ta2O5 -> 2 HoTa7O19 | -25 |
| Er | Er2O3 + 7 Ta2O5 -> 2 ErTa7O19 | -23 |
| Lu | Lu2O3 + 7 Ta2O5 -> 2 LuTa7O19 | -13 |

* * *

# Crystal structures (±0.03 eV per atom)

MgVTe4O12
Space group P1 (No. 1), 18 atoms in the conventional cell
Cell: a = 5.025 Å, b = 5.537 Å, c = 8.502 Å, α = 89.98 °, β = 74.15 °, γ = 88.49 °
Mg ×1 at 0.4609 0.1024 0.2853
V ×1 at 0.9382 0.6327 0.2919
Te ×1 at 0.0958 0.9443 0.9852
Te ×1 at 0.3649 0.5520 0.4953
Te ×1 at 0.8679 0.0577 0.6261
Te ×1 at 0.5516 0.4458 0.9555
O ×1 at 0.5956 0.8086 0.3765
O ×1 at 0.9919 0.8809 0.7876
O ×1 at 0.7580 0.1149 0.0651
O ×1 at 0.7216 0.3685 0.3841
O ×1 at 0.3024 0.2213 0.8913
O ×1 at 0.8154 0.3879 0.7586
O ×1 at 0.2781 0.4557 0.2952
O ×1 at 0.9354 0.6356 0.0773
O ×1 at 0.0150 0.7545 0.4871
O ×1 at 0.4182 0.7432 0.8684
O ×1 at 0.1826 0.9423 0.1866
O ×1 at 0.2177 0.1691 0.5285
Volume 227.5 Å³ per formula unit, formation energy -27.78 eV per formula unit

NaHoBO5
Space group P2_1 (No. 4), 16 atoms in the conventional cell
Cell: a = 4.737 Å, b = 7.162 Å, c = 5.852 Å, β = 111.17 °
Na ×2 at 0.8926 0.5429 0.0408
Ho ×2 at 0.6104 0.7822 0.4468
B ×2 at 0.7070 0.1620 0.1516
O ×2 at 0.5904 0.0876 0.3213
O ×2 at 0.2180 0.9460 0.5134
O ×2 at 0.5381 0.1424 0.9058
O ×2 at 0.9833 0.2486 0.2184
O ×2 at 0.9366 0.3383 0.6762
Volume 92.6 Å³ per formula unit, formation energy -18.95 eV per formula unit

* * *

### CaAl2Si4O14
Space group P1 (No. 1), 42 atoms in the conventional cell
Cell: a = 7.313 Å, b = 9.876 Å, c = 9.881 Å, α = 82.95 °, β = 75.80 °, γ = 75.76 °
Ca ×1 at 0.7848 0.2432 0.2457; neighbours 5 O at 2.26–2.60 Å
Ca ×1 at 0.1913 0.7524 0.7553; neighbours 6 O at 2.28–2.64 Å
Al ×1 at 0.7597 0.9348 0.3270; neighbours 4 O at 1.71–1.79 Å
Al ×1 at 0.7598 0.3241 0.9375; neighbours 4 O at 1.71–1.79 Å
Al ×1 at 0.2205 0.6743 0.0650; neighbours 4 O at 1.71–1.79 Å
Al ×1 at 0.2201 0.0624 0.6769; neighbours 4 O at 1.71–1.79 Å
Si ×1 at 0.3459 0.1186 0.3558; neighbours 4 O at 1.59–1.63 Å
Si ×1 at 0.3462 0.3528 0.1211; neighbours 4 O at 1.59–1.63 Å
Si ×1 at 0.1833 0.9565 0.1969; neighbours 4 O at 1.58–1.64 Å
Si ×1 at 0.1833 0.1937 0.9594; neighbours 4 O at 1.58–1.64 Å
Si ×1 at 0.7966 0.8048 0.0449; neighbours 4 O at 1.58–1.63 Å
Si ×1 at 0.7964 0.0421 0.8075; neighbours 4 O at 1.58–1.63 Å
Si ×1 at 0.6324 0.6464 0.8826; neighbours 4 O at 1.59–1.63 Å
Si ×1 at 0.6322 0.8798 0.6490; neighbours 4 O at 1.59–1.63 Å
O ×1 at 0.2669 0.2547 0.2574; neighbours 2 Si at 1.63 Å
O ×1 at 0.5794 0.0952 0.3346; neighbours 1 Si at 1.63 Å, 1 Al at 1.79 Å, 1 Ca at 2.30 Å
O ×1 at 0.5795 0.3317 0.0979; neighbours 1 Si at 1.63 Å, 1 Al at 1.79 Å, 1 Ca at 2.30 Å
O ×1 at 0.9553 0.0197 0.2676; neighbours 1 Si at 1.64 Å, 1 Al at 1.78 Å, 1 Ca at 2.27 Å
O ×1 at 0.9554 0.2645 0.0225; neighbours 1 Si at 1.64 Å, 1 Al at 1.78 Å, 1 Ca at 2.26 Å
O ×1 at 0.3077 0.9808 0.3034; neighbours 2 Si at 1.62 Å
O ×1 at 0.3079 0.3001 0.9836; neighbours 2 Si at 1.62 Å
O ×1 at 0.7485 0.8547 0.4922; neighbours 1 Si at 1.59 Å, 1 Al at 1.72 Å
O ×1 at 0.7486 0.4895 0.8579; neighbours 1 Si at 1.59 Å, 1 Al at 1.72 Å
O ×1 at 0.2376 0.0475 0.0506; neighbours 2 Si at 1.62 Å
O ×1 at 0.7589 0.8247 0.2067; neighbours 1 Si at 1.58 Å, 1 Al at 1.71 Å
O ×1 at 0.7584 0.2038 0.8278; neighbours 1 Si at 1.58 Å, 1 Al at 1.71 Å
O ×1 at 0.2223 0.7958 0.1732; neighbours 1 Si at 1.58 Å, 1 Al at 1.71 Å
O ×1 at 0.2223 0.1699 0.7988; neighbours 1 Si at 1.58 Å, 1 Al at 1.71 Å
O ×1 at 0.7453 0.9534 0.9562; neighbours 2 Si at 1.62 Å
O ×1 at 0.0235 0.7325 0.9814; neighbours 1 Si at 1.63 Å, 1 Al at 1.77 Å, 1 Ca at 2.28 Å
O ×1 at 0.0233 0.9786 0.7352; neighbours 1 Si at 1.63 Å, 1 Al at 1.77 Å, 1 Ca at 2.28 Å
O ×1 at 0.6685 0.7018 0.0192; neighbours 2 Si at 1.62 Å
O ×1 at 0.6683 0.0164 0.7045; neighbours 2 Si at 1.62 Å
O ×1 at 0.2336 0.5099 0.1471; neighbours 1 Si at 1.59 Å, 1 Al at 1.72 Å
O ×1 at 0.2335 0.1448 0.5127; neighbours 1 Si at 1.59 Å, 1 Al at 1.71 Å
O ×1 at 0.4001 0.6651 0.9044; neighbours 1 Si at 1.63 Å, 1 Al at 1.79 Å, 1 Ca at 2.32 Å
O ×1 at 0.4000 0.9016 0.6675; neighbours 1 Si at 1.63 Å, 1 Al at 1.79 Å, 1 Ca at 2.32 Å
O ×1 at 0.7130 0.7427 0.7454; neighbours 2 Si at 1.63 Å
O ×1 at 0.1318 0.7655 0.5008; neighbours 1 Ca at 2.64 Å
O ×1 at 0.1319 0.4974 0.7739; neighbours 1 Ca at 2.64 Å
O ×1 at 0.9165 0.4956 0.4248; neighbours 1 O at 1.20 Å
O ×1 at 0.8094 0.4384 0.3902; neighbours 1 O at 1.20 Å, 1 Ca at 2.60 Å
Volume 334.5 Å³ per formula unit, formation energy -59.62 eV per formula unit

### RbYMnWO6
Space group P2_1 (No. 4), 20 atoms in the conventional cell
Cell: a = 5.351 Å, b = 5.525 Å, c = 9.389 Å, β = 93.04 °
Rb ×2 at 0.2354 0.7726 0.5136; neighbours 9 O at 2.75–3.48 Å
Y ×2 at 0.2684 0.8298 0.9995; neighbours 8 O at 2.23–2.61 Å
Mn ×2 at 0.7422 0.7811 0.7995; neighbours 5 O at 2.04–2.21 Å
W ×2 at 0.7813 0.7695 0.2266; neighbours 6 O at 1.79–2.14 Å
O ×2 at 0.5725 0.0395 0.1538; neighbours 1 W at 1.96 Å, 1 Mn at 2.21 Å, 2 Y at 2.35–2.42 Å, 1 Rb at 3.48 Å
O ×2 at 0.5172 0.0689 0.8479; neighbours 1 W at 2.04 Å, 1 Mn at 2.06 Å, 2 Y at 2.30–2.40 Å
O ×2 at 0.9279 0.4467 0.7616; neighbours 1 W at 1.84 Å, 1 Mn at 2.14 Å, 1 Y at 2.61 Å, 2 Rb at 2.85–3.43 Å
O ×2 at 0.9379 0.4657 0.2402; neighbours 1 W at 1.88 Å, 1 Mn at 2.04 Å, 1 Y at 2.57 Å, 2 Rb at 2.75–3.40 Å
O ×2 at 0.8667 0.7248 0.0085; neighbours 1 Mn at 2.06 Å, 1 W at 2.14 Å, 2 Y at 2.23–2.30 Å
O ×2 at 0.7053 0.7847 0.4094; neighbours 1 W at 1.79 Å, 4 Rb at 2.75–2.95 Å
Volume 138.6 Å³ per formula unit, formation energy -27.02 eV per formula unit

* * *

# Crystal structures (±0.03 eV/atom)

Na2InTa3Si4S2O24
Space group P1 (No. 1), 108 atoms in the conventional cell
Cell: a = 8.719 Å, b = 8.744 Å, c = 22.482 Å, α = 89.37 °, β = 89.49 °, γ = 60.21 °
Na: neighbours 5 to 6 O at 2.23–3.03 Å
Ta: neighbours 6 O at 1.83–2.27 Å
In: neighbours 6 O at 1.97–2.37 Å
Si: neighbours 4 O at 1.56–1.68 Å
S: neighbours 4 O at 1.43–1.51 Å
O: neighbours 0 to 1 Si at 1.56–1.68 Å, 0 to 1 Ta at 1.83–2.27 Å, 0 to 1 S at 1.43–1.51 Å, 0 to 1 Na at 2.23–3.03 Å, 0 to 1 In at 1.97–2.37 Å
Volume 495.8 Å³ per formula unit, formation energy -2.603 eV/atom

MgCd3C4O12
Space group R-3 (No. 148), 60 atoms in the conventional cell
Cell: a = 4.831 Å, c = 31.710 Å
Mg ×3 at 0.0000 0.0000 0.5000
Cd ×3 at 0.3333 0.6667 0.6667
Cd ×6 at 0.3333 0.6667 0.4210
C ×6 at 0.3333 0.6667 0.5378
C ×6 at 0.0000 0.0000 0.3766
O ×18 at 0.3019 0.9153 0.5380
O ×18 at 0.0044 0.2676 0.3766
Volume 213.6 Å³ per formula unit, formation energy -1.774 eV/atom

Ho4Mo4O11
Space group Pbam (No. 55), 76 atoms in the conventional cell
Cell: a = 10.605 Å, b = 15.722 Å, c = 5.640 Å
Ho ×4 at 0.1182 0.5784 0.5000
Ho ×4 at 0.9004 0.7382 0.5000
Ho ×4 at 0.9207 0.5992 0.0000
Ho ×4 at 0.6863 0.7764 0.0000
Mo ×4 at 0.4164 0.5603 0.5000
Mo ×4 at 0.4087 0.5673 0.0000
Mo ×8 at 0.3672 0.4159 0.7709
O ×4 at 0.5000 0.0000 0.7458
O ×4 at 0.7308 0.5241 0.5000
O ×4 at 0.5488 0.6534 0.5000
O ×4 at 0.7436 0.5133 0.0000
O ×4 at 0.5396 0.6639 0.0000
O ×8 at 0.8116 0.8621 0.2604
O ×8 at 0.4600 0.1739 0.7474
O ×8 at 0.7247 0.1745 0.7640
Volume 235.1 Å³ per formula unit, formation energy -2.956 eV/atom